# Crystal structures (calculated, machine-learned potential, ±0.05 eV/atom)

### AgLuS2
Space group Imma (No. 74), 16 atoms in the conventional cell
Cell: a = 5.346 Å, b = 5.351 Å, c = 11.533 Å
Lu ×4; neighbours 6 S at 2.66–2.69 Å
Ag ×4; neighbours 6 S at 2.68–3.15 Å
S ×4; neighbours 3 Lu at 2.66–2.68 Å, 3 Ag at 2.68–3.15 Å
S ×4; neighbours 3 Lu at 2.66–2.69 Å, 3 Ag at 2.69–3.06 Å
Volume 82.5 Å³ per formula unit, formation energy -1.514 eV/atom

---

### Ce2MnSb2O
Space group P-3m1 (No. 164), 6 atoms in the conventional cell
Cell: a = 3.896 Å, c = 10.160 Å
Ce ×2; neighbours 3 O at 2.60 Å, 3 Sb at 3.18 Å, 3 Mn at 4.40 Å
Mn ×1; neighbours 6 Sb at 2.72 Å, 6 Ce at 4.40 Å
Sb ×2; neighbours 3 Mn at 2.72 Å, 3 Ce at 3.18 Å
O ×1; neighbours 6 Ce at 2.60 Å
Volume 133.5 Å³ per formula unit, formation energy -1.329 eV/atom

---

### LiB3
Space group P4/mbm (No. 127), 16 atoms in the conventional cell
Cell: a = 5.950 Å, c = 4.141 Å
Li ×4; neighbours 8 B at 2.35 Å, 5 Li at 3.03–3.09 Å
B ×4; neighbours 5 B at 1.71–1.75 Å, 4 Li at 2.35 Å
B ×8; neighbours 5 B at 1.71–1.77 Å, 2 Li at 2.36 Å
Volume 36.7 Å³ per formula unit, formation energy -0.239 eV/atom

---

### NdIr2Si2
Space group P4/nmm (No. 129), 10 atoms in the conventional cell
Cell: a = 4.143 Å, c = 9.806 Å
Nd ×2; neighbours 9 Ir at 3.15–3.63 Å, 9 Si at 3.16–3.78 Å, 4 Nd at 4.14 Å
Si ×2; neighbours 4 Ir at 2.41 Å, 4 Nd at 3.16 Å
Si ×2; neighbours 5 Ir at 2.39–2.43 Å, 5 Nd at 3.18–3.78 Å
Ir ×2; neighbours 4 Si at 2.43 Å, 4 Ir at 2.93 Å, 4 Nd at 3.25 Å
Ir ×2; neighbours 5 Si at 2.39–2.41 Å, 5 Nd at 3.15–3.63 Å
Volume 84.2 Å³ per formula unit, formation energy -1.037 eV/atom

---

### Mg4Si3
Space group P1 (No. 1), 14 atoms in the conventional cell
Cell: a = 5.741 Å, b = 6.915 Å, c = 8.107 Å, α = 105.17 °, β = 109.25 °, γ = 102.82 °
Mg ×1; neighbours 4 Si at 2.61–2.71 Å, 5 Mg at 3.12–3.41 Å
Mg ×1; neighbours 4 Si at 2.67–3.02 Å, 6 Mg at 3.25–3.47 Å
Mg ×1; neighbours 4 Si at 2.64–2.87 Å, 6 Mg at 2.95–3.41 Å
Mg ×1; neighbours 5 Si at 2.76–3.10 Å, 8 Mg at 3.10–3.47 Å
Mg ×1; neighbours 4 Si at 2.82–2.93 Å, 8 Mg at 3.10–3.42 Å
Mg ×1; neighbours 4 Si at 2.70–2.99 Å, 5 Mg at 3.13–3.42 Å
Mg ×1; neighbours 4 Si at 2.63–2.86 Å, 8 Mg at 2.95–3.41 Å
Mg ×1; neighbours 6 Si at 2.78–3.06 Å, 4 Mg at 3.23–3.42 Å
Si ×1; neighbours 2 Si at 2.42 Å, 5 Mg at 2.77–2.87 Å
Si ×1; neighbours 1 Si at 2.42 Å, 7 Mg at 2.63–2.99 Å
Si ×1; neighbours 2 Si at 2.36–2.47 Å, 5 Mg at 2.64–2.80 Å
Si ×1; neighbours 1 Si at 2.47 Å, 7 Mg at 2.61–2.86 Å
Si ×1; neighbours 2 Si at 2.42 Å, 5 Mg at 2.64–3.10 Å
Si ×1; neighbours 2 Si at 2.36–2.42 Å, 6 Mg at 2.70–3.06 Å
Volume 138.0 Å³ per formula unit, formation energy 0.050 eV/atom

---

### Li2Ge7O15
Space group Pbcn (No. 60), 96 atoms in the conventional cell
Cell: a = 7.356 Å, b = 16.684 Å, c = 9.678 Å
Li ×4; neighbours 6 O at 1.97–2.34 Å
Li ×4; neighbours 6 O at 1.93–2.29 Å
Ge ×8; neighbours 4 O at 1.71–1.77 Å
Ge ×8; neighbours 4 O at 1.72–1.76 Å
Ge ×8; neighbours 4 O at 1.71–1.77 Å
Ge ×4; neighbours 6 O at 1.86 Å
O ×8; neighbours 2 Ge at 1.71–1.87 Å, 1 Li at 1.93 Å
O ×8; neighbours 2 Ge at 1.71–1.86 Å, 1 Li at 1.95 Å
O ×8; neighbours 2 Ge at 1.73 Å
O ×8; neighbours 2 Ge at 1.72–1.87 Å, 1 Li at 1.97 Å
O ×8; neighbours 2 Ge at 1.75 Å, 1 Li at 2.34 Å
O ×8; neighbours 2 Ge at 1.77 Å, 1 Li at 2.27 Å
O ×8; neighbours 2 Ge at 1.75 Å, 1 Li at 2.29 Å
O ×4; neighbours 2 Ge at 1.73 Å
Volume 296.9 Å³ per formula unit, formation energy -2.038 eV/atom

---

### LiBaMg2AlSi3O10F2
Space group P1 (No. 1), 20 atoms in the conventional cell
Cell: a = 5.221 Å, b = 5.230 Å, c = 10.045 Å, α = 95.59 °, β = 94.68 °, γ = 119.76 °
Ba ×1; neighbours 12 O at 2.70–3.21 Å
Li ×1; neighbours 4 O at 1.95–2.19 Å, 2 F at 2.04–2.25 Å
Mg ×1; neighbours 4 O at 1.98–2.10 Å, 2 F at 1.99–2.02 Å
Mg ×1; neighbours 4 O at 1.97–2.09 Å, 2 F at 1.99–2.03 Å
Al ×1; neighbours 4 O at 1.68–1.76 Å
Si ×1; neighbours 4 O at 1.59–1.63 Å
Si ×1; neighbours 4 O at 1.56–1.66 Å
Si ×1; neighbours 4 O at 1.56–1.66 Å
O ×1; neighbours 1 Si at 1.63 Å, 1 Al at 1.75 Å, 2 Ba at 2.70–3.21 Å
O ×1; neighbours 2 Si at 1.65 Å, 2 Ba at 3.13–3.18 Å
O ×1; neighbours 1 Si at 1.63 Å, 1 Al at 1.76 Å, 2 Ba at 2.70–3.19 Å
O ×1; neighbours 1 Si at 1.63 Å, 1 Al at 1.76 Å, 2 Ba at 2.70–3.17 Å
O ×1; neighbours 2 Si at 1.65 Å, 2 Ba at 3.14 Å
O ×1; neighbours 2 Si at 1.66 Å, 2 Ba at 3.11–3.15 Å
O ×1; neighbours 1 Al at 1.68 Å, 1 Li at 1.95 Å, 2 Mg at 1.97 Å
O ×1; neighbours 1 Si at 1.59 Å, 2 Mg at 2.06 Å, 1 Li at 2.11 Å
O ×1; neighbours 1 Si at 1.56 Å, 2 Mg at 2.09 Å, 1 Li at 2.15 Å
O ×1; neighbours 1 Si at 1.56 Å, 2 Mg at 2.07 Å, 1 Li at 2.19 Å
F ×1; neighbours 2 Mg at 1.99 Å, 1 Li at 2.04 Å
F ×1; neighbours 2 Mg at 2.02 Å, 1 Li at 2.25 Å
Volume 234.3 Å³ per formula unit, formation energy -3.361 eV/atom

---

### LiEuTcO3
Space group Pm (No. 6), 6 atoms in the conventional cell
Cell: a = 3.903 Å, b = 3.785 Å, c = 5.678 Å, β = 100.26 °
Li ×1; neighbours 5 O at 1.90–2.12 Å
Eu ×1; neighbours 3 O at 2.18–2.47 Å
Tc ×1; neighbours 4 O at 1.89–1.96 Å
O ×1; neighbours 1 Li at 1.90 Å, 2 Eu at 2.18 Å
O ×1; neighbours 2 Tc at 1.95 Å, 2 Li at 2.05 Å, 1 Eu at 2.47 Å
O ×1; neighbours 2 Tc at 1.89 Å, 2 Li at 2.05–2.12 Å
Volume 82.5 Å³ per formula unit, formation energy -1.866 eV/atom